## Crystal structures (computed, machine-learned potential, ±3 kJ/mol per atom)

### RuN5Cl3
Space group Pnma (No. 62), 36 atoms in the conventional cell
Cell: a = 15.269 Å, b = 5.940 Å, c = 7.226 Å
Ru ×4; neighbours 4 N at 1.68–1.96 Å
N ×4; neighbours 2 Cl at 1.70 Å
N ×4; neighbours 1 Ru at 1.68 Å
N ×4; neighbours 1 Ru at 1.68 Å
N ×8; neighbours 1 Cl at 1.55 Å, 1 Ru at 1.96 Å
Cl ×4; neighbours 2 N at 1.55 Å
Cl ×8; neighbours 1 N at 1.70 Å
Volume 163.8 Å³ per formula unit, formation energy 1345 kJ/mol

### Li2MnFe3O8
Space group C2/m (No. 12), 28 atoms in the conventional cell
Cell: a = 9.994 Å, b = 5.904 Å, c = 5.806 Å, β = 125.18 °
Li ×4; neighbours 4 O at 1.93–1.99 Å
Mn ×2; neighbours 6 O at 1.90 Å
Fe ×4; neighbours 6 O at 1.99–2.02 Å
Fe ×2; neighbours 6 O at 1.84–1.99 Å
O ×4; neighbours 3 Fe at 1.84–2.02 Å, 1 Li at 1.93 Å
O ×4; neighbours 1 Mn at 1.90 Å, 1 Li at 1.93 Å, 2 Fe at 1.99 Å
O ×8; neighbours 1 Mn at 1.91 Å, 1 Li at 1.99 Å, 2 Fe at 1.99 Å
Volume 140.0 Å³ per formula unit, formation energy -2441 kJ/mol

## Crystal structure (±0.05 eV/atom)

ZrPt
Space group Pm-3m (No. 221), 2 atoms in the conventional cell
Cell: a = 3.317 Å
Zr ×1 at 0.5000 0.5000 0.5000; neighbours 8 Pt at 2.87 Å, 6 Zr at 3.32 Å
Pt ×1 at 0.0000 0.0000 0.0000; neighbours 8 Zr at 2.87 Å, 6 Pt at 3.32 Å
Volume 36.5 Å³ per formula unit, formation energy -0.900 eV/atom
Same arrangement of atoms: MgAg, ScCo, ZrCo, PuRu